Relaxed crystal structures (calculated, machine-learned potential, ±0.05 eV per atom)

C4H7N9O6
Space group P2_1 (No. 4), 104 atoms in the conventional cell
Cell: a = 9.178 Å, b = 7.321 Å, c = 15.401 Å, β = 99.85 °
H ×2 at 0.0947 0.7817 0.5233; neighbours 1 N at 1.01 Å
H ×2 at 0.6784 0.1290 0.7707; neighbours 1 N at 1.01 Å
H ×2 at 0.8045 0.5111 0.8598; neighbours 1 N at 1.01 Å
H ×2 at 0.0925 0.9053 0.2110; neighbours 1 N at 1.02 Å
H ×2 at 0.6430 0.9126 0.7239; neighbours 1 N at 1.01 Å
H ×2 at 0.9383 0.6617 0.5427; neighbours 1 N at 1.01 Å
H ×2 at 0.0936 0.5667 0.0257; neighbours 1 N at 1.01 Å
H ×2 at 0.3579 0.9372 0.7730; neighbours 1 N at 1.01 Å
H ×2 at 0.7951 0.7801 0.6405; neighbours 1 N at 1.02 Å
H ×2 at 0.7856 0.8217 0.3468; neighbours 1 N at 1.01 Å
H ×2 at 0.9331 0.6839 0.0408; neighbours 1 N at 1.01 Å
H ×2 at 0.3194 0.7227 0.7247; neighbours 1 N at 1.01 Å
H ×2 at 0.8916 0.9310 0.2788; neighbours 1 N at 1.02 Å
H ×2 at 0.7839 0.5608 0.1347; neighbours 1 N at 1.02 Å
C ×2 at 0.5600 0.9486 0.0983; neighbours 3 N at 1.38–1.44 Å
C ×2 at 0.1771 0.8096 0.8028; neighbours 3 N at 1.32–1.37 Å
C ×2 at 0.5697 0.4094 0.6010; neighbours 3 N at 1.36–1.46 Å
C ×2 at 0.9770 0.6596 0.8357; neighbours 3 N at 1.32–1.36 Å
C ×2 at 0.9788 0.9069 0.6054; neighbours 3 N at 1.32–1.37 Å
C ×2 at 0.0271 0.9390 0.8964; neighbours 3 N at 1.32–1.37 Å
C ×2 at 0.0331 0.1816 0.6698; neighbours 3 N at 1.32–1.35 Å
C ×2 at 0.8285 0.0363 0.6986; neighbours 3 N at 1.32–1.37 Å
N ×2 at 0.7077 0.0245 0.7341; neighbours 2 H at 1.01 Å, 1 C at 1.32 Å
N ×2 at 0.8608 0.8932 0.6484; neighbours 1 H at 1.02 Å, 2 C at 1.37 Å
N ×2 at 0.2912 0.8273 0.7616; neighbours 2 H at 1.01 Å, 1 C at 1.32 Å
N ×2 at 0.6944 0.9514 0.0685; neighbours 2 O at 1.24 Å, 1 C at 1.39 Å
N ×2 at 0.5477 0.5869 0.9346; neighbours 2 O at 1.22 Å, 1 C at 1.44 Å
N ×2 at 0.5227 0.5380 0.6542; neighbours 2 O at 1.24–1.25 Å, 1 C at 1.36 Å
N ×2 at 0.8919 0.5128 0.8281; neighbours 2 H at 1.01 Å, 1 C at 1.32 Å
N ×2 at 0.7059 0.3988 0.5759; neighbours 2 O at 1.24 Å, 1 C at 1.37 Å
N ×2 at 0.5420 0.7826 0.4421; neighbours 2 O at 1.22 Å, 1 C at 1.46 Å
N ×2 at 0.0923 0.6622 0.7911; neighbours 2 C at 1.32–1.36 Å
N ×2 at 0.0035 0.5779 0.0552; neighbours 2 H at 1.01 Å, 1 C at 1.32 Å
N ×2 at 0.1482 0.9498 0.8558; neighbours 1 H at 1.02 Å, 2 C at 1.37 Å
N ×2 at 0.9401 0.7943 0.8873; neighbours 2 C at 1.32–1.35 Å
N ×2 at 0.8748 0.8220 0.3168; neighbours 2 H at 1.01 Å, 1 C at 1.32 Å
N ×2 at 0.0053 0.7714 0.5537; neighbours 2 H at 1.01 Å, 1 C at 1.32 Å
N ×2 at 0.5129 0.8068 0.1455; neighbours 2 O at 1.24 Å, 1 C at 1.38 Å
N ×2 at 0.0657 0.0515 0.6145; neighbours 2 C at 1.32–1.35 Å
N ×2 at 0.9156 0.1814 0.7124; neighbours 2 C at 1.32–1.35 Å
O ×2 at 0.6074 0.6548 0.6925; neighbours 1 N at 1.24 Å
O ×2 at 0.5908 0.8122 0.5197; neighbours 1 N at 1.22 Å
O ×2 at 0.3893 0.5280 0.6622; neighbours 1 N at 1.25 Å
O ×2 at 0.8039 0.5117 0.6018; neighbours 1 N at 1.24 Å
O ×2 at 0.5798 0.6574 0.3986; neighbours 1 N at 1.22 Å
O ×2 at 0.5823 0.6612 0.1568; neighbours 1 N at 1.24 Å
O ×2 at 0.6014 0.3334 0.8227; neighbours 1 N at 1.25 Å
O ×2 at 0.7246 0.2673 0.5276; neighbours 1 N at 1.25 Å
O ×2 at 0.5088 0.7466 0.9289; neighbours 1 N at 1.22 Å
O ×2 at 0.7903 0.8371 0.0961; neighbours 1 N at 1.24 Å
O ×2 at 0.7141 0.0733 0.0160; neighbours 1 N at 1.24 Å
O ×2 at 0.6721 0.5347 0.9672; neighbours 1 N at 1.23 Å
Volume 254.9 Å³ per formula unit, formation energy -3.31 eV per formula unit

C2H9N11O8
Space group C2/c (No. 15), 120 atoms in the conventional cell
Cell: a = 11.568 Å, b = 8.108 Å, c = 12.642 Å, β = 115.34 °
H ×4 at 0.0000 0.1478 0.2500; neighbours 1 N at 1.02 Å
H ×8 at 0.2038 0.1417 0.3868; neighbours 1 N at 1.01 Å
H ×8 at 0.8055 0.7884 0.3715; neighbours 1 N at 1.01 Å
H ×8 at 0.5660 0.0652 0.2012; neighbours 1 N at 1.02 Å
H ×8 at 0.7227 0.0482 0.3077; neighbours 1 N at 1.01 Å
C ×8 at 0.6183 0.8453 0.2906; neighbours 3 N at 1.31–1.37 Å
N ×8 at 0.9795 0.7318 0.0855; neighbours 2 N at 1.35–1.39 Å
N ×4 at 0.5000 0.7733 0.2500; neighbours 1 H at 1.02 Å, 2 C at 1.37 Å
N ×8 at 0.7160 0.7510 0.3544; neighbours 2 H at 1.01 Å, 1 C at 1.32 Å
N ×8 at 0.6345 0.9981 0.2659; neighbours 2 H at 1.01 Å, 1 C at 1.31 Å
N ×8 at 0.3793 0.1615 0.9903; neighbours 2 O at 1.22 Å, 1 N at 1.39 Å
N ×8 at 0.9747 0.8966 0.0990; neighbours 2 O at 1.23–1.25 Å, 1 N at 1.35 Å
O ×8 at 0.3057 0.2379 0.9046; neighbours 1 N at 1.22 Å
O ×8 at 0.3778 0.0107 0.9997; neighbours 1 N at 1.23 Å
O ×8 at 0.8835 0.9860 0.0419; neighbours 1 N at 1.23 Å
O ×8 at 0.0741 0.9498 0.1804; neighbours 1 N at 1.25 Å
Volume 267.9 Å³ per formula unit, formation energy -3.70 eV per formula unit

C2H8N6O3
Space group P2_1/c (No. 14), 76 atoms in the conventional cell
Cell: a = 6.948 Å, b = 10.564 Å, c = 9.685 Å, β = 114.96 °
H ×4 at 0.9236 0.7447 0.5818; neighbours 1 N at 1.01 Å
H ×4 at 0.9573 0.5797 0.5730; neighbours 1 N at 1.02 Å
H ×4 at 0.2230 0.8324 0.3878; neighbours 1 N at 1.01 Å
H ×4 at 0.1246 0.8783 0.5140; neighbours 1 N at 1.01 Å
H ×4 at 0.1530 0.4465 0.2113; neighbours 1 N at 1.01 Å
H ×4 at 0.4012 0.4893 0.2205; neighbours 1 N at 1.02 Å
H ×4 at 0.5107 0.7171 0.5007; neighbours 1 N at 1.01 Å
H ×4 at 0.5571 0.6684 0.3449; neighbours 1 N at 1.02 Å
C ×4 at 0.1012 0.6892 0.4728; neighbours 3 N at 1.33 Å
C ×4 at 0.2973 0.5902 0.3565; neighbours 3 N at 1.33 Å
N ×4 at 0.9975 0.6702 0.5590; neighbours 2 H at 1.01 Å, 1 C at 1.33 Å
N ×4 at 0.1353 0.8098 0.4450; neighbours 2 H at 1.01 Å, 1 C at 1.34 Å
N ×4 at 0.1512 0.5872 0.4126; neighbours 2 C at 1.34 Å
N ×4 at 0.2789 0.5053 0.2496; neighbours 2 H at 1.01 Å, 1 C at 1.33 Å
N ×4 at 0.4624 0.6692 0.4011; neighbours 2 H at 1.01 Å, 1 C at 1.33 Å
N ×4 at 0.7022 0.5824 0.1419; neighbours 3 O at 1.25 Å
O ×4 at 0.6547 0.6853 0.1854; neighbours 1 N at 1.26 Å
O ×4 at 0.6442 0.4801 0.1762; neighbours 1 N at 1.25 Å
O ×4 at 0.8071 0.5840 0.0644; neighbours 1 N at 1.25 Å
Volume 161.1 Å³ per formula unit, formation energy -5.45 eV per formula unit

CH4N2O
Space group P4_12_12 (No. 92), 96 atoms in the conventional cell
Cell: a = 7.258 Å, c = 17.170 Å
H ×8 at 0.8972 0.1111 0.6137; neighbours 1 N at 1.05 Å
H ×8 at 0.2957 0.7014 0.8366; neighbours 1 N at 1.02 Å
H ×8 at 0.1856 0.8294 0.9107; neighbours 1 N at 1.01 Å
H ×8 at 0.2114 0.2692 0.9046; neighbours 1 N at 1.04 Å
H ×8 at 0.1084 0.3897 0.0051; neighbours 1 N at 1.02 Å
H ×8 at 0.1764 0.3960 0.8230; neighbours 1 N at 1.06 Å
C ×4 at 0.5269 0.4731 0.7500; neighbours 3 O at 1.26–1.30 Å
C ×8 at 0.1970 0.5489 0.9251; neighbours 3 N at 1.28–1.46 Å
N ×8 at 0.1279 0.5256 0.9933; neighbours 1 H at 1.02 Å, 1 C at 1.28 Å
N ×8 at 0.2325 0.7077 0.8896; neighbours 2 H at 1.01 Å, 1 C at 1.33 Å
N ×8 at 0.2483 0.3916 0.8768; neighbours 3 H at 1.04–1.06 Å, 1 C at 1.46 Å
O ×8 at 0.5998 0.4184 0.8151; neighbours 1 C at 1.30 Å
O ×4 at 0.4040 0.5960 0.7500; neighbours 1 C at 1.26 Å
Volume 75.4 Å³ per formula unit, formation energy -3.42 eV per formula unit

CH2N2O2
Space group P2_12_12_1 (No. 19), 56 atoms in the conventional cell
Cell: a = 6.288 Å, b = 6.930 Å, c = 11.508 Å
H ×4 at 0.1755 0.7910 0.8929; neighbours 1 N at 1.01 Å
H ×4 at 0.2001 0.5727 0.8184; neighbours 1 N at 1.01 Å
H ×4 at 0.2052 0.0738 0.8017; neighbours 1 N at 1.01 Å
H ×4 at 0.3054 0.0849 0.6608; neighbours 1 N at 1.01 Å
C ×4 at 0.3220 0.7172 0.6182; neighbours 2 N at 1.40–1.41 Å, 1 C at 1.45 Å
C ×4 at 0.2637 0.8147 0.7249; neighbours 2 N at 1.32 Å, 1 C at 1.45 Å
N ×4 at 0.3382 0.5143 0.6112; neighbours 2 O at 1.23 Å, 1 C at 1.41 Å
N ×4 at 0.3565 0.8179 0.5149; neighbours 2 O at 1.24 Å, 1 C at 1.40 Å
N ×4 at 0.2124 0.7175 0.8197; neighbours 2 H at 1.01 Å, 1 C at 1.32 Å
N ×4 at 0.2606 0.0054 0.7299; neighbours 2 H at 1.01 Å, 1 C at 1.32 Å
O ×4 at 0.4493 0.4404 0.5354; neighbours 1 N at 1.23 Å
O ×4 at 0.2455 0.4155 0.6856; neighbours 1 N at 1.24 Å
O ×4 at 0.4049 0.9922 0.5187; neighbours 1 N at 1.25 Å
O ×4 at 0.3330 0.7353 0.4200; neighbours 1 N at 1.24 Å
Volume 62.7 Å³ per formula unit, formation energy -1.19 eV per formula unit

CH4N2O
Space group P-42_1m (No. 113), 16 atoms in the conventional cell
Cell: a = 5.521 Å, c = 4.654 Å
H ×4 at 0.2404 0.7404 0.2802; neighbours 1 N at 1.01 Å
H ×4 at 0.3553 0.8553 0.9572; neighbours 1 N at 1.01 Å
C ×2 at 0.0000 0.5000 0.6759; neighbours 1 O at 1.26 Å, 2 N at 1.34 Å
N ×4 at 0.3533 0.8533 0.1742; neighbours 2 H at 1.01 Å, 1 C at 1.34 Å
O ×2 at 0.0000 0.5000 0.4051; neighbours 1 C at 1.26 Å
Volume 70.9 Å³ per formula unit, formation energy -4.15 eV per formula unit


Relaxed crystal structures (±1.2 kcal/mol per atom)

### C3H6N2O2
Space group P2_1/c (No. 14), 52 atoms in the conventional cell
Cell: a = 9.161 Å, b = 6.699 Å, c = 7.381 Å, β = 90.90 °
H ×4 at 0.6768 0.8677 0.2929
H ×4 at 0.8253 0.3458 0.1553
H ×4 at 0.8930 0.8084 0.4401
H ×4 at 0.6067 0.5040 0.1786
H ×4 at 0.8483 0.0391 0.9950
H ×4 at 0.6552 0.0051 0.0036
C ×4 at 0.8968 0.9033 0.3196
C ×4 at 0.7519 0.0539 0.0781
C ×4 at 0.6036 0.3458 0.1414
N ×4 at 0.7681 0.9267 0.2356
N ×4 at 0.7347 0.2625 0.1243
O ×4 at 0.0119 0.9802 0.2693
O ×4 at 0.4865 0.2571 0.1172
Volume 113.2 Å³ per formula unit, formation energy -132 kcal/mol

### CHNO
Space group C2/c (No. 15), 48 atoms in the conventional cell
Cell: a = 7.727 Å, b = 6.735 Å, c = 8.950 Å, β = 90.80 °
H ×8 at 0.8319 0.6168 0.4255
H ×4 at 0.0000 0.1402 0.2500
C ×4 at 0.0000 0.5827 0.2500
C ×8 at 0.0991 0.8947 0.1463
N ×4 at 0.0000 0.9887 0.2500
N ×8 at 0.9058 0.6916 0.3493
O ×4 at 0.0000 0.4022 0.2500
O ×8 at 0.6860 0.5131 0.5570
Volume 38.8 Å³ per formula unit, formation energy -61 kcal/mol